Relaxed crystal structures (calculated, ±5 kJ/mol per atom)

Li2Mg
Space group P6_3/mmc (No. 194), 6 atoms in the conventional cell
Cell: a = 3.101 Å, c = 15.288 Å
Li ×4 at 0.6667 0.3333 0.5827
Mg ×2 at 0.3333 0.6667 0.7500
Volume 63.7 Å³ per formula unit, formation energy -3 kJ/mol

LiMg
Space group C2/m (No. 12), 12 atoms in the conventional cell
Cell: a = 10.785 Å, b = 3.390 Å, c = 7.172 Å, β = 109.10 °
Li ×4 at 0.3410 0.5000 0.6539
Li ×2 at 0.5000 0.0000 0.5000
Mg ×4 at 0.3278 0.5000 0.1841
Mg ×2 at 0.5000 0.0000 0.0000
Volume 41.3 Å³ per formula unit, formation energy -8 kJ/mol

Li2Mg
Space group C2/m (No. 12), 12 atoms in the conventional cell
Cell: a = 10.819 Å, b = 3.416 Å, c = 6.982 Å, β = 108.40 °
Li ×4 at 0.0062 0.0000 0.7415
Li ×4 at 0.1676 0.5000 0.5770
Mg ×4 at 0.1612 0.5000 0.0889
Volume 61.2 Å³ per formula unit, formation energy -9 kJ/mol

Li3Mg5
Space group P1 (No. 1), 8 atoms in the conventional cell
Cell: a = 6.004 Å, b = 6.012 Å, c = 6.013 Å, α = 109.49 °, β = 109.30 °, γ = 109.55 °
Li ×1 at 0.4980 0.4997 0.0000
Li ×1 at 0.4988 0.9997 0.4980
Li ×1 at 0.0006 0.4982 0.4993
Mg ×1 at 0.5002 0.9997 0.9985
Mg ×1 at 0.5028 0.5024 0.5025
Mg ×1 at 0.9992 0.9980 0.5000
Mg ×1 at 0.9977 0.4995 0.9987
Mg ×1 at 0.0027 0.0028 0.0030
Volume 167.2 Å³ per formula unit, formation energy -30 kJ/mol

LiMg2
Space group Cmcm (No. 63), 12 atoms in the conventional cell
Cell: a = 3.496 Å, b = 14.650 Å, c = 4.904 Å
Li ×4 at 0.5000 0.5831 0.2500
Mg ×4 at 0.5000 0.9196 0.2500
Mg ×4 at 0.0000 0.7446 0.2500
Volume 62.8 Å³ per formula unit, formation energy -12 kJ/mol

LiMg
Space group R-3m (No. 166), 6 atoms in the conventional cell
Cell: a = 3.108 Å, c = 15.176 Å
Li ×3 at 0.3333 0.6667 0.6667
Mg ×3 at 0.6667 0.3333 0.8333
Volume 42.3 Å³ per formula unit, formation energy -5 kJ/mol

LiMg6Mn
Space group Amm2 (No. 38), 16 atoms in the conventional cell
Cell: a = 5.016 Å, b = 6.287 Å, c = 10.768 Å
Li ×2 at 0.5000 0.5000 0.1677
Mg ×4 at 0.0000 0.7449 0.0870
Mg ×2 at 0.0000 0.5000 0.8358
Mg ×4 at 0.5000 0.7574 0.9110
Mg ×2 at 0.5000 0.5000 0.6638
Mn ×2 at 0.0000 0.5000 0.3365
Volume 169.8 Å³ per formula unit, formation energy 40 kJ/mol

LiMg14Mn
Space group P-6m2 (No. 187), 16 atoms in the conventional cell
Cell: a = 6.318 Å, c = 10.140 Å
Li ×1 at 0.0000 0.0000 0.5000
Mg ×3 at 0.9995 0.4998 0.0000
Mg ×3 at 0.0016 0.5008 0.5000
Mg ×6 at 0.1637 0.8363 0.2466
Mg ×2 at 0.6667 0.3333 0.2513
Mn ×1 at 0.0000 0.0000 0.0000
Volume 350.5 Å³ per formula unit, formation energy 32 kJ/mol